Crystal structures (calculated, ±1.2 kcal/mol per atom)

Mg3Si4
Space group P1 (No. 1), 14 atoms in the conventional cell
Cell: a = 5.706 Å, b = 7.332 Å, c = 7.450 Å, α = 113.92 °, β = 105.86 °, γ = 100.14 °
Mg ×1; neighbours 7 Si at 2.72–3.13 Å, 5 Mg at 3.26–3.50 Å
Mg ×1; neighbours 4 Si at 2.69–2.89 Å, 7 Mg at 3.17–3.50 Å
Mg ×1; neighbours 5 Si at 2.66–2.84 Å, 5 Mg at 3.07–3.41 Å
Mg ×1; neighbours 8 Si at 2.63–2.94 Å, 3 Mg at 3.17–3.27 Å
Mg ×1; neighbours 5 Si at 2.75–2.91 Å, 5 Mg at 3.17–3.47 Å
Mg ×1; neighbours 5 Si at 2.65–2.99 Å, 5 Mg at 3.07–3.50 Å
Si ×1; neighbours 4 Si at 2.38–2.47 Å, 2 Mg at 2.79–3.13 Å
Si ×1; neighbours 4 Si at 2.40–2.51 Å, 2 Mg at 2.80–2.94 Å
Si ×1; neighbours 2 Si at 2.43–2.51 Å, 6 Mg at 2.77–2.95 Å
Si ×1; neighbours 2 Si at 2.41–2.43 Å, 6 Mg at 2.69–2.91 Å
Si ×1; neighbours 1 Si at 2.42 Å, 6 Mg at 2.63–2.77 Å
Si ×1; neighbours 3 Si at 2.43–2.47 Å, 3 Mg at 2.84–2.89 Å
Si ×1; neighbours 2 Si at 2.38–2.47 Å, 4 Mg at 2.65–2.81 Å
Si ×1; neighbours 2 Si at 2.40–2.43 Å, 5 Mg at 2.68–2.99 Å
Volume 129.5 Å³ per formula unit, formation energy 15 kcal/mol

---

MgSi
Space group P1 (No. 1), 12 atoms in the conventional cell
Cell: a = 4.794 Å, b = 5.187 Å, c = 10.115 Å, α = 75.89 °, β = 78.21 °, γ = 76.58 °
Mg ×1; neighbours 6 Si at 2.61–2.94 Å, 3 Mg at 2.90–3.24 Å
Mg ×1; neighbours 5 Si at 2.74–2.97 Å, 5 Mg at 3.21–3.51 Å
Mg ×1; neighbours 5 Si at 2.67–2.97 Å, 5 Mg at 3.02–3.51 Å
Mg ×1; neighbours 3 Si at 2.67–2.88 Å, 4 Mg at 3.05–3.47 Å
Mg ×1; neighbours 7 Si at 2.66–3.02 Å, 4 Mg at 2.90–3.30 Å
Mg ×1; neighbours 5 Si at 2.64–3.15 Å, 5 Mg at 3.05–3.24 Å
Si ×1; neighbours 3 Si at 2.43–2.51 Å, 4 Mg at 2.77–3.15 Å
Si ×1; neighbours 1 Si at 2.43 Å, 6 Mg at 2.69–2.98 Å
Si ×1; neighbours 3 Si at 2.35–2.51 Å, 4 Mg at 2.62–2.94 Å
Si ×1; neighbours 2 Si at 2.35–2.47 Å, 5 Mg at 2.73–2.84 Å
Si ×1; neighbours 1 Si at 2.43 Å, 6 Mg at 2.61–2.88 Å
Si ×1; neighbours 2 Si at 2.43–2.45 Å, 6 Mg at 2.69–3.02 Å
Volume 39.1 Å³ per formula unit, formation energy 3 kcal/mol

---

Mg5Si6
Space group P-1 (No. 2), 22 atoms in the conventional cell
Cell: a = 4.207 Å, b = 7.091 Å, c = 13.875 Å, α = 101.35 °, β = 95.18 °, γ = 96.51 °
Mg ×2; neighbours 4 Si at 2.71–2.75 Å, 8 Mg at 3.07–3.29 Å
Mg ×2; neighbours 6 Si at 2.83–3.01 Å, 5 Mg at 3.12–3.42 Å
Mg ×2; neighbours 6 Si at 2.74–2.90 Å, 5 Mg at 3.15–3.50 Å
Mg ×2; neighbours 7 Si at 2.77–3.02 Å, 4 Mg at 3.12–3.28 Å
Mg ×2; neighbours 8 Si at 2.74–3.14 Å, 3 Mg at 3.07–3.29 Å
Si ×2; neighbours 2 Si at 2.40–2.41 Å, 6 Mg at 2.71–2.90 Å
Si ×2; neighbours 2 Si at 2.38–2.41 Å, 6 Mg at 2.72–2.91 Å
Si ×2; neighbours 4 Si at 2.40–2.54 Å, 5 Mg at 2.91–3.14 Å
Si ×2; neighbours 3 Si at 2.32–2.45 Å, 3 Mg at 2.87–3.02 Å
Si ×2; neighbours 2 Si at 2.42–2.45 Å, 6 Mg at 2.74–2.90 Å
Si ×2; neighbours 3 Si at 2.46–2.54 Å, 5 Mg at 2.73–2.99 Å
Volume 200.2 Å³ per formula unit, formation energy 16 kcal/mol

---

Mg5Si6
Space group P1 (No. 1), 22 atoms in the conventional cell
Cell: a = 4.366 Å, b = 7.261 Å, c = 13.752 Å, α = 101.35 °, β = 98.68 °, γ = 90.39 °
Mg ×1; neighbours 4 Si at 2.77–2.97 Å, 5 Mg at 3.03–3.48 Å
Mg ×1; neighbours 6 Si at 2.84–3.00 Å, 6 Mg at 3.22–3.45 Å
Mg ×1; neighbours 4 Si at 2.70–2.77 Å, 8 Mg at 3.02–3.47 Å
Mg ×1; neighbours 6 Si at 2.63–3.09 Å, 6 Mg at 3.25–3.38 Å
Mg ×1; neighbours 6 Si at 2.55–2.98 Å, 5 Mg at 2.95–3.42 Å
Mg ×1; neighbours 7 Si at 2.72–3.01 Å, 4 Mg at 3.12–3.20 Å
Mg ×1; neighbours 4 Si at 2.75–2.85 Å, 5 Mg at 3.13–3.47 Å
Mg ×1; neighbours 4 Si at 2.64–2.83 Å, 6 Mg at 3.02–3.34 Å
Mg ×1; neighbours 6 Si at 2.59–2.84 Å, 3 Mg at 2.95–3.48 Å
Mg ×1; neighbours 7 Si at 2.66–2.97 Å, 2 Mg at 3.03–3.12 Å
Si ×1; neighbours 3 Si at 2.44–2.48 Å, 5 Mg at 2.74–3.01 Å
Si ×1; neighbours 2 Si at 2.44 Å, 6 Mg at 2.64–2.96 Å
Si ×1; neighbours 1 Si at 2.42 Å, 8 Mg at 2.73–3.09 Å
Si ×1; neighbours 3 Si at 2.36–2.41 Å, 3 Mg at 2.71–2.75 Å
Si ×1; neighbours 2 Si at 2.35–2.36 Å, 5 Mg at 2.70–2.83 Å
Si ×1; neighbours 3 Si at 2.35–2.50 Å, 3 Mg at 2.64–3.00 Å
Si ×1; neighbours 3 Si at 2.42–2.51 Å, 4 Mg at 2.79–2.85 Å
Si ×1; neighbours 1 Si at 2.36 Å, 5 Mg at 2.63–2.97 Å
Si ×1; neighbours 4 Si at 2.36–2.48 Å, 4 Mg at 2.84–2.97 Å
Si ×1; neighbours 4 Si at 2.35–2.51 Å, 4 Mg at 2.71–3.00 Å
Si ×1; neighbours 2 Si at 2.50 Å, 4 Mg at 2.55–2.97 Å
Si ×1; neighbours 2 Si at 2.35–2.41 Å, 3 Mg at 2.66–2.91 Å
Volume 211.1 Å³ per formula unit, formation energy 24 kcal/mol